## Crystal structures (computed, from a machine-learned potential, ±0.05 eV/atom)

### SrMgFeO3
Space group Imm2 (No. 44), 12 atoms in the conventional cell
Cell: a = 3.299 Å, b = 4.221 Å, c = 10.530 Å
Sr ×2 at 0.5000 0.5000 0.8730; neighbours 8 O at 2.62–2.68 Å
Mg ×2 at 0.0000 0.0000 0.6813; neighbours 5 O at 1.99–2.11 Å
Fe ×2 at 0.0000 0.0000 0.0555; neighbours 5 O at 1.95–2.12 Å
O ×2 at 0.0000 0.5000 0.0729; neighbours 2 Mg at 2.01 Å, 2 Fe at 2.12 Å, 2 Sr at 2.67 Å
O ×2 at 0.0000 0.0000 0.8708; neighbours 1 Fe at 1.95 Å, 1 Mg at 1.99 Å, 4 Sr at 2.68 Å
O ×2 at 0.0000 0.5000 0.6799; neighbours 2 Fe at 2.11 Å, 2 Mg at 2.11 Å, 2 Sr at 2.62 Å
Volume 73.3 Å³ per formula unit, formation energy −2.498 eV/atom

### LiCoP2O7
Space group P2_1 (No. 4), 22 atoms in the conventional cell
Cell: a = 4.791 Å, b = 7.987 Å, c = 6.912 Å, β = 108.68 °
Li ×2 at 0.6687 0.3634 0.6690; neighbours 4 O at 1.92–2.02 Å
Co ×2 at 0.7157 0.9995 0.7318; neighbours 6 O at 1.89–2.05 Å
P ×2 at 0.2901 0.7876 0.9166; neighbours 4 O at 1.51–1.60 Å
P ×2 at 0.9052 0.6809 0.5223; neighbours 4 O at 1.51–1.60 Å
O ×2 at 0.8983 0.1541 0.2446; neighbours 2 P at 1.60 Å
O ×2 at 0.7518 0.8488 0.5085; neighbours 1 P at 1.52 Å, 1 Li at 2.00 Å, 1 Co at 2.01 Å
O ×2 at 0.8890 0.1800 0.6047; neighbours 1 P at 1.52 Å, 1 Li at 1.94 Å, 1 Co at 2.00 Å
O ×2 at 0.6260 0.1986 0.8801; neighbours 1 P at 1.51 Å, 1 Co at 2.01 Å, 1 Li at 2.02 Å
O ×2 at 0.3087 0.0362 0.5187; neighbours 1 P at 1.51 Å, 1 Li at 1.92 Å, 1 Co at 2.05 Å
O ×2 at 0.4408 0.3292 0.1444; neighbours 1 P at 1.52 Å, 1 Co at 1.89 Å
O ×2 at 0.8933 0.4418 0.0826; neighbours 1 P at 1.51 Å, 1 Co at 1.96 Å
Volume 125.3 Å³ per formula unit, formation energy −2.238 eV/atom

### Mn2Cu2AsP
Space group Pmc2_1 (No. 26), 12 atoms in the conventional cell
Cell: a = 3.774 Å, b = 7.230 Å, c = 6.422 Å
Mn ×2 at 0.5000 0.5759 0.9487; neighbours 1 P at 2.50 Å, 4 As at 2.71 Å, 6 Cu at 2.90–3.30 Å, 4 Mn at 3.22–3.39 Å
Mn ×2 at 0.0000 0.9284 0.0357; neighbours 1 As at 2.58 Å, 4 P at 2.65–2.74 Å, 6 Cu at 2.76–3.06 Å, 4 Mn at 3.22–3.37 Å
Cu ×2 at 0.5000 0.1781 0.8809; neighbours 2 P at 2.34–2.42 Å, 2 As at 2.51 Å, 2 Cu at 2.64 Å, 6 Mn at 2.79–3.30 Å
Cu ×2 at 0.0000 0.3001 0.1346; neighbours 2 P at 2.40 Å, 2 As at 2.46–2.54 Å, 2 Cu at 2.64 Å, 6 Mn at 2.76–3.06 Å
As ×2 at 0.0000 0.3743 0.7475; neighbours 4 Cu at 2.46–2.54 Å, 5 Mn at 2.58–2.72 Å
P ×2 at 0.5000 0.1247 0.2526; neighbours 4 Cu at 2.34–2.42 Å, 5 Mn at 2.50–2.74 Å
Volume 87.6 Å³ per formula unit, formation energy −0.273 eV/atom

### B9H11
Space group Pccn (No. 56), 160 atoms in the conventional cell
Cell: a = 10.607 Å, b = 11.828 Å, c = 10.621 Å
B ×8 at 0.0760 0.5328 0.4940; neighbours 1 H at 1.34 Å, 6 B at 1.75–1.97 Å
B ×8 at 0.0675 0.6472 0.6061; neighbours 2 H at 1.18–1.31 Å, 4 B at 1.75–1.96 Å
B ×8 at 0.0043 0.6061 0.7729; neighbours 2 H at 1.18–1.31 Å, 4 B at 1.75–1.96 Å
B ×8 at 0.9558 0.4640 0.8002; neighbours 3 H at 1.18–1.33 Å, 3 B at 1.72–1.78 Å
B ×8 at 0.8548 0.4301 0.6730; neighbours 2 H at 1.18–1.32 Å, 4 B at 1.75–1.97 Å
B ×8 at 0.9408 0.6187 0.5004; neighbours 1 H at 1.18 Å, 5 B at 1.75–1.80 Å
B ×8 at 0.9108 0.6642 0.6542; neighbours 1 H at 1.18 Å, 5 B at 1.75–1.78 Å
B ×8 at 0.8440 0.5607 0.7544; neighbours 1 H at 1.18 Å, 5 B at 1.72–1.79 Å
B ×8 at 0.8185 0.5528 0.5890; neighbours 1 H at 1.18 Å, 5 B at 1.75–1.78 Å
H ×8 at 0.0669 0.5102 0.7714; neighbours 2 B at 1.31–1.33 Å
H ×8 at 0.9656 0.3906 0.7070; neighbours 2 B at 1.32 Å
H ×8 at 0.1375 0.5559 0.6011; neighbours 2 B at 1.31–1.34 Å
H ×8 at 0.1372 0.7247 0.5971; neighbours 1 B at 1.18 Å
H ×8 at 0.0432 0.6580 0.8598; neighbours 1 B at 1.18 Å
H ×8 at 0.7605 0.5880 0.8215; neighbours 1 B at 1.18 Å
H ×8 at 0.5341 0.0854 0.8962; neighbours 1 B at 1.18 Å
H ×8 at 0.7851 0.3522 0.6788; neighbours 1 B at 1.18 Å
H ×8 at 0.9112 0.6774 0.4155; neighbours 1 B at 1.18 Å
H ×8 at 0.8796 0.7595 0.6682; neighbours 1 B at 1.18 Å
H ×8 at 0.7144 0.9418 0.0490; neighbours 1 B at 1.18 Å
Volume 166.5 Å³ per formula unit, formation energy −0.067 eV/atom

* * *

## Polymorphs of Sr5MnFe4O10 (±3 kcal/mol)

1) Pmmm, 271.7 Å³ per formula unit, relative energy 0.7 kcal/mol; a = 3.445 Å, b = 3.968 Å, c = 19.875 Å
   Sr: 8 O at 2.62–2.65 Å
   Mn: 4 O at 1.95–1.98 Å
   Fe: 4 O at 1.98–2.01 Å
   O: 0 to 2 Fe at 1.98–2.01 Å, 4 Sr at 2.62–2.65 Å, 0 to 2 Mn at 1.95–1.98 Å

2) Fmmm, 272.6 Å³ per formula unit, relative energy 0.0 kcal/mol; a = 6.871 Å, b = 7.977 Å, c = 39.781 Å
   Sr: 8 O at 2.62 Å
   Mn: 4 O at 1.90–2.09 Å
   Fe: 4 O at 1.96–2.04 Å
   O: 0 to 2 Fe at 1.96–2.04 Å, 4 Sr at 2.62 Å, 0 to 2 Mn at 1.90–2.09 Å

* * *

## Polymorphs of LiSr2H8O6

1) P1, 220.3 Å³ per formula unit, energy above the lowest 3.0 kcal/mol; a = 3.846 Å, b = 7.710 Å, c = 7.917 Å, α = 76.3 °, β = 78.8 °, γ = 77.8 °
   Sr: 6 O at 2.38–2.78 Å
   Li: 3 O at 1.80–1.91 Å
   H: 1 O at 0.96–1.00 Å
   O: 1 to 2 H at 0.96–1.00 Å, 1 to 3 Sr at 2.38–2.78 Å, 0 to 1 Li at 1.80–1.91 Å
2) Pm, 198.6 Å³ per formula unit, energy above the lowest 10.6 kcal/mol; a = 5.764 Å, b = 3.882 Å, c = 8.920 Å, β = 95.8 °
   Sr: 5 to 6 O at 2.44–2.75 Å
   Li: 3 O at 1.85–1.99 Å
   H: 1 O at 0.96–1.00 Å
   O: 1 to 2 H at 0.96–1.00 Å, 1 to 2 Sr at 2.44–2.75 Å, 0 to 1 Li at 1.85–1.99 Å
3) Pm, 198.9 Å³ per formula unit, energy above the lowest 0.0 kcal/mol; a = 6.187 Å, b = 3.554 Å, c = 9.318 Å, β = 103.9 °
   Sr: 5 to 8 O at 2.46–2.85 Å
   Li: 3 O at 1.98–2.11 Å
   H: 1 O at 0.96–0.99 Å
   O: 1 to 2 H at 0.96–0.99 Å, 1 to 4 Sr at 2.46–2.85 Å, 0 to 2 Li at 1.98–2.11 Å
4) Pm, 175.4 Å³ per formula unit, energy above the lowest 6.4 kcal/mol; a = 6.636 Å, b = 3.487 Å, c = 7.581 Å, β = 90.8 °
   Sr: 7 O at 2.56–2.87 Å
   Li: 4 O at 1.99–2.07 Å
   H: 1 O at 0.97–1.00 Å
   O: 1 to 2 H at 0.97–1.00 Å, 0 to 2 Li at 1.99–2.07 Å, 1 to 4 Sr at 2.56–2.87 Å

* * *

## Crystal structure (±0.05 eV per atom)

SrH15P3N4O10
Space group P2_1/c (No. 14), 132 atoms in the conventional cell
Cell: a = 10.770 Å, b = 10.416 Å, c = 12.856 Å, β = 119.92 °
Sr ×4 at 0.6552 0.9757 0.9527; neighbours 7 O at 2.49–2.63 Å
P ×4 at 0.5789 0.6411 0.8498; neighbours 2 O at 1.49 Å, 2 N at 1.68–1.70 Å
P ×4 at 0.4529 0.7193 0.9972; neighbours 2 O at 1.49 Å, 2 N at 1.68 Å
P ×4 at 0.7592 0.6586 0.1075; neighbours 2 O at 1.50 Å, 2 N at 1.67–1.69 Å
H ×4 at 0.3967 0.5552 0.8652; neighbours 1 N at 1.02 Å
H ×4 at 0.6158 0.6816 0.1934; neighbours 1 N at 1.03 Å
H ×4 at 0.7092 0.4864 0.9849; neighbours 1 N at 1.03 Å
H ×4 at 0.8371 0.3368 0.8752; neighbours 1 N at 1.03 Å
H ×4 at 0.6940 0.2727 0.7571; neighbours 1 N at 1.02 Å
H ×4 at 0.6845 0.4255 0.7913; neighbours 1 N at 1.03 Å
H ×4 at 0.7906 0.3822 0.7361; neighbours 1 N at 1.03 Å
H ×4 at 0.8246 0.2045 0.0865; neighbours 1 O at 0.97 Å
H ×4 at 0.9562 0.1177 0.1731; neighbours 1 O at 0.98 Å
H ×4 at 0.8988 0.1054 0.9286; neighbours 1 O at 0.97 Å
H ×4 at 0.8450 0.0032 0.8243; neighbours 1 O at 0.97 Å
H ×4 at 0.9201 0.7519 0.0221; neighbours 1 O at 0.97 Å
H ×4 at 0.9722 0.6935 0.9379; neighbours 1 O at 0.98 Å
H ×4 at 0.0988 0.3685 0.2572; neighbours 1 O at 0.97 Å
H ×4 at 0.9753 0.4602 0.1761; neighbours 1 O at 0.97 Å
N ×4 at 0.4386 0.6453 0.8752; neighbours 1 H at 1.02 Å, 2 P at 1.68–1.70 Å
N ×4 at 0.6049 0.6584 0.1112; neighbours 1 H at 1.03 Å, 2 P at 1.68 Å
N ×4 at 0.7161 0.5846 0.9785; neighbours 1 H at 1.03 Å, 2 P at 1.67 Å
N ×4 at 0.7518 0.3553 0.7913; neighbours 4 H at 1.02 Å
O ×4 at 0.6110 0.7761 0.8323; neighbours 1 P at 1.49 Å, 1 Sr at 2.49 Å
O ×4 at 0.5436 0.5448 0.7532; neighbours 1 P at 1.49 Å, 1 Sr at 2.54 Å
O ×4 at 0.4696 0.8606 0.9821; neighbours 1 P at 1.51 Å, 2 Sr at 2.52–2.56 Å
O ×4 at 0.3290 0.6838 0.0129; neighbours 1 P at 1.49 Å
O ×4 at 0.8039 0.7933 0.0985; neighbours 1 P at 1.51 Å, 1 Sr at 2.59 Å
O ×4 at 0.8648 0.5778 0.2101; neighbours 1 P at 1.50 Å
O ×4 at 0.8522 0.1196 0.1228; neighbours 2 H at 0.97 Å, 1 Sr at 2.63 Å
O ×4 at 0.8243 0.0427 0.8826; neighbours 2 H at 0.97 Å, 1 Sr at 2.50 Å
O ×4 at 0.0012 0.7468 0.0092; neighbours 2 H at 0.97 Å
O ×4 at 0.0502 0.4071 0.1776; neighbours 2 H at 0.97 Å
Volume 312.5 Å³ per formula unit, formation energy −44.26 eV per formula unit